# Relaxed crystal structure (computed, ±1.2 kcal/mol per atom)

SrCd2Ge2
Space group I4/mmm (No. 139), 10 atoms in the conventional cell
Cell: a = 4.491 Å, c = 11.578 Å
Sr ×2 at 0.5000 0.5000 0.5000
Cd ×4 at 0.5000 0.0000 0.2500
Ge ×4 at 0.5000 0.5000 0.1097
Volume 116.8 Å³ per formula unit, formation energy -38 kcal/mol

# Relaxed crystal structures

### MgFe6O10F2
Space group P1 (No. 1), 19 atoms in the conventional cell
Cell: a = 5.011 Å, b = 5.580 Å, c = 7.473 Å, α = 81.91 °, β = 83.05 °, γ = 80.82 °
Mg ×1 at 0.4959 0.1752 0.8325
Fe ×1 at 0.4701 0.7848 0.6429
Fe ×1 at 0.5796 0.5631 0.0294
Fe ×1 at 0.4244 0.1378 0.3080
Fe ×1 at 0.0046 0.3340 0.6579
Fe ×1 at 0.0002 0.6755 0.3210
Fe ×1 at 0.0066 0.0054 0.0130
O ×1 at 0.8909 0.3913 0.4379
O ×1 at 0.8557 0.7052 0.0899
O ×1 at 0.6444 0.1967 0.0747
O ×1 at 0.6625 0.4896 0.7576
O ×1 at 0.6754 0.8565 0.4176
O ×1 at 0.3311 0.1458 0.5790
O ×1 at 0.3288 0.4939 0.2445
O ×1 at 0.3628 0.8395 0.8977
O ×1 at 0.1550 0.9724 0.2417
O ×1 at 0.1159 0.3045 0.8816
F ×1 at 0.8435 0.0092 0.7508
F ×1 at 0.1666 0.6577 0.5807
Volume 203.2 Å³ per formula unit, formation energy -774 kcal/mol

---

### Cs2P3
Space group Fmmm (No. 69), 40 atoms in the conventional cell
Cell: a = 9.308 Å, b = 9.886 Å, c = 14.899 Å
Cs ×8 at 0.2500 0.7500 0.2500
Cs ×8 at 0.5000 0.7857 0.0000
P ×16 at 0.3007 0.0000 0.4279
P ×8 at 0.5000 0.0000 0.3548
Volume 171.4 Å³ per formula unit, formation energy -64 kcal/mol